## Relaxed crystal structures (computed, ±0.07 eV/atom)

### Pr5Si3N9
Space group Cmce (No. 64), 136 atoms in the conventional cell
Cell: a = 10.471 Å, b = 11.195 Å, c = 15.745 Å
Pr ×8 at 0.5000 0.4873 0.3341; neighbours 7 N at 2.43–2.61 Å
Pr ×16 at 0.7108 0.7572 0.3695; neighbours 9 N at 2.42–3.30 Å
Pr ×8 at 0.5000 0.5070 0.1114; neighbours 10 N at 2.33–3.05 Å
Pr ×8 at 0.7961 0.0000 0.5000; neighbours 6 N at 2.36–2.74 Å
Si ×8 at 0.5000 0.7599 0.5162; neighbours 4 N at 1.73–1.76 Å
Si ×8 at 0.5000 0.2284 0.2745; neighbours 4 N at 1.70–1.71 Å
Si ×8 at 0.2500 0.0362 0.2500; neighbours 4 N at 1.71 Å
N ×8 at 0.5000 0.3437 0.2036; neighbours 1 Si at 1.71 Å, 4 Pr at 2.33–2.67 Å
N ×8 at 0.5000 0.2789 0.3773; neighbours 2 Si at 1.71–1.73 Å, 4 Pr at 2.43–3.05 Å
N ×16 at 0.3744 0.6349 0.2408; neighbours 2 Si at 1.70–1.71 Å, 4 Pr at 2.57–2.82 Å
N ×16 at 0.7641 0.9650 0.3468; neighbours 1 Si at 1.73 Å, 5 Pr at 2.42–3.30 Å
N ×16 at 0.6330 0.8542 0.5010; neighbours 1 Si at 1.76 Å, 5 Pr at 2.36–2.90 Å
N ×8 at 0.5000 0.6357 0.4496; neighbours 1 Si at 1.74 Å, 5 Pr at 2.46–2.88 Å
Volume 230.7 Å³ per formula unit, formation energy −1.493 eV/atom

---

### Pr3SnN
Space group Pm-3m (No. 221), 5 atoms in the conventional cell
Cell: a = 4.955 Å
Pr ×3 at 0.5000 0.0000 0.0000; neighbours 2 N at 2.48 Å, 4 Sn at 3.50 Å, 8 Pr at 3.50 Å
Sn ×1 at 0.5000 0.5000 0.5000; neighbours 12 Pr at 3.50 Å
N ×1 at 0.0000 0.0000 0.0000; neighbours 6 Pr at 2.48 Å
Volume 121.6 Å³ per formula unit, formation energy −1.120 eV/atom

---

### PrThN2
Space group P4/mmm (No. 123), 4 atoms in the conventional cell
Cell: a = 3.630 Å, c = 5.113 Å
Pr ×1 at 0.5000 0.5000 0.5000; neighbours 6 N at 2.56 Å
Th ×1 at 0.0000 0.0000 0.0000; neighbours 6 N at 2.56 Å
N ×1 at 0.5000 0.5000 0.0000; neighbours 2 Pr at 2.56 Å, 4 Th at 2.57 Å
N ×1 at 0.0000 0.0000 0.5000; neighbours 2 Th at 2.56 Å, 4 Pr at 2.57 Å
Volume 67.4 Å³ per formula unit, formation energy −1.644 eV/atom

---

### PrUN2
Space group P4/mmm (No. 123), 4 atoms in the conventional cell
Cell: a = 3.538 Å, c = 4.982 Å
Pr ×1 at 0.0000 0.0000 0.5000; neighbours 6 N at 2.49 Å
U ×1 at 0.5000 0.5000 0.0000; neighbours 6 N at 2.49 Å
N ×1 at 0.0000 0.0000 0.0000; neighbours 2 Pr at 2.49 Å, 4 U at 2.50 Å
N ×1 at 0.5000 0.5000 0.5000; neighbours 2 U at 2.49 Å, 4 Pr at 2.50 Å
Volume 62.4 Å³ per formula unit, formation energy −1.497 eV/atom

---

### PtN
Space group C2/c (No. 15), 8 atoms in the conventional cell
Cell: a = 4.232 Å, b = 4.788 Å, c = 4.869 Å, β = 106.58 °
Pt ×4 at 0.2500 0.7500 0.5000; neighbours 4 N at 2.02–2.06 Å
N ×4 at 0.0000 0.9284 0.7500; neighbours 4 Pt at 2.02–2.06 Å
Volume 23.6 Å³ per formula unit, formation energy 0.936 eV/atom

---

### PtN4S4
Space group P2_1/c (No. 14), 36 atoms in the conventional cell
Cell: a = 8.576 Å, b = 7.127 Å, c = 11.383 Å, β = 103.17 °
Pt ×4 at 0.9484 0.1718 0.3579; neighbours 2 N at 1.97 Å, 2 S at 2.21 Å
S ×4 at 0.0973 0.2811 0.5288; neighbours 1 N at 1.62 Å, 1 Pt at 2.21 Å
S ×4 at 0.3064 0.1101 0.4149; neighbours 2 N at 1.54–1.61 Å
S ×4 at 0.7212 0.2806 0.3908; neighbours 1 N at 1.63 Å, 1 Pt at 2.21 Å
S ×4 at 0.6385 0.1082 0.1716; neighbours 2 N at 1.55–1.61 Å
N ×4 at 0.1475 0.0732 0.3222; neighbours 1 S at 1.54 Å, 1 Pt at 1.97 Å
N ×4 at 0.2818 0.2264 0.5307; neighbours 2 S at 1.61 Å
N ×4 at 0.8214 0.0739 0.2027; neighbours 1 S at 1.55 Å, 1 Pt at 1.98 Å
N ×4 at 0.5794 0.2238 0.2744; neighbours 2 S at 1.61–1.63 Å
Volume 169.4 Å³ per formula unit, formation energy 0.631 eV/atom

---

### PtN2S6
Space group P-1 (No. 2), 9 atoms in the conventional cell
Cell: a = 3.297 Å, b = 5.663 Å, c = 11.267 Å, α = 96.47 °, β = 97.57 °, γ = 106.88 °
Pt ×1 at 0.0000 0.0000 0.0000; neighbours 4 S at 2.30 Å
S ×2 at 0.0599 0.8786 0.2653; neighbours 2 S at 2.03 Å
S ×2 at 0.8092 0.7957 0.8026; neighbours 1 S at 2.03 Å, 1 Pt at 2.30 Å
S ×2 at 0.1255 0.3410 0.9002; neighbours 1 S at 2.03 Å, 1 Pt at 2.31 Å
N ×2 at 0.5524 0.6028 0.5105; neighbours 1 N at 1.10 Å
Volume 197.0 Å³ per formula unit, formation energy 0.048 eV/atom

---

### Sr4PtN4
Space group P2_1/c (No. 14), 36 atoms in the conventional cell
Cell: a = 4.192 Å, b = 14.753 Å, c = 11.716 Å, β = 94.47 °
Sr ×4 at 0.7201 0.9009 0.4510; neighbours 3 N at 2.40–2.71 Å
Sr ×4 at 0.7952 0.4655 0.3175; neighbours 6 N at 2.47–3.45 Å
Sr ×4 at 0.8140 0.7462 0.1980; neighbours 4 N at 2.39–2.73 Å
Sr ×4 at 0.7023 0.1705 0.0751; neighbours 6 N at 2.55–2.67 Å
Pt ×4 at 0.7190 0.0845 0.3315
N ×4 at 0.6161 0.1909 0.7054; neighbours 1 N at 1.31 Å, 5 Sr at 2.39–2.73 Å
N ×4 at 0.8084 0.9207 0.9724; neighbours 1 N at 1.29 Å, 4 Sr at 2.47–2.94 Å
N ×4 at 0.8459 0.3392 0.1456; neighbours 1 N at 1.31 Å, 5 Sr at 2.40–2.76 Å
N ×4 at 0.8123 0.8601 0.0513; neighbours 1 N at 1.29 Å, 5 Sr at 2.40–3.45 Å
Volume 180.6 Å³ per formula unit, formation energy −0.398 eV/atom

---

### Zr4Pt2N
Space group Fd-3m (No. 227), 112 atoms in the conventional cell, origin choice 2
Cell: a = 12.427 Å
Zr ×16 at 0.5000 0.7500 0.7500; neighbours 6 Pt at 2.77 Å, 6 Zr at 3.24 Å
Zr ×48 at 0.3750 0.3750 0.6921; neighbours 2 N at 2.31 Å, 4 Pt at 2.78–3.23 Å, 6 Zr at 3.21–3.24 Å
Pt ×32 at 0.2820 0.4680 0.4680; neighbours 9 Zr at 2.77–3.23 Å, 3 Pt at 3.27 Å
N ×16 at 0.5000 0.2500 0.7500; neighbours 6 Zr at 2.31 Å
Volume 120.0 Å³ per formula unit, formation energy −1.234 eV/atom

### PuU4N5
Space group I4/mmm (No. 139), 20 atoms in the conventional cell
Cell: a = 3.449 Å, c = 24.362 Å
Pu ×2 at 0.0000 0.0000 0.5000; neighbours 6 N at 2.44–2.46 Å
U ×4 at 0.0000 0.0000 0.9005; neighbours 6 N at 2.43 Å
U ×4 at 0.5000 0.5000 0.7998; neighbours 6 N at 2.42–2.44 Å
N ×4 at 0.5000 0.5000 0.6996; neighbours 6 U at 2.44 Å
N ×4 at 0.5000 0.5000 0.8992; neighbours 5 U at 2.42–2.44 Å, 1 Pu at 2.46 Å
N ×2 at 0.5000 0.5000 0.5000; neighbours 2 U at 2.43 Å, 4 Pu at 2.44 Å
Volume 144.9 Å³ per formula unit, formation energy −1.538 eV/atom

### PuUN2
Space group P4/mmm (No. 123), 4 atoms in the conventional cell
Cell: a = 3.458 Å, c = 4.883 Å
Pu ×1 at 0.0000 0.0000 0.5000; neighbours 6 N at 2.44 Å
U ×1 at 0.5000 0.5000 0.0000; neighbours 6 N at 2.44 Å
N ×1 at 0.0000 0.0000 0.0000; neighbours 2 Pu at 2.44 Å, 4 U at 2.45 Å
N ×1 at 0.5000 0.5000 0.5000; neighbours 2 U at 2.44 Å, 4 Pu at 2.45 Å
Volume 58.4 Å³ per formula unit, formation energy −1.540 eV/atom

### RbN
Space group Fm-3m (No. 225), 8 atoms in the conventional cell
Cell: a = 6.041 Å
Rb ×4 at 0.5000 0.5000 0.0000; neighbours 6 N at 3.02 Å
N ×4 at 0.0000 0.0000 0.5000; neighbours 6 Rb at 3.02 Å
Volume 55.1 Å³ per formula unit, formation energy 1.414 eV/atom

### RbN
Space group Immm (No. 71), 4 atoms in the conventional cell
Cell: a = 4.116 Å, b = 4.548 Å, c = 5.869 Å
Rb ×2 at 0.5000 0.0000 0.0000; neighbours 6 N at 2.93–3.07 Å
N ×2 at 0.0000 0.5000 0.0000; neighbours 6 Rb at 2.93–3.07 Å
Volume 54.9 Å³ per formula unit, formation energy 1.412 eV/atom

### RbN3
Space group P4/mmm (No. 123), 4 atoms in the conventional cell
Cell: a = 3.694 Å, c = 5.518 Å
Rb ×1 at 0.5000 0.5000 0.5000; neighbours 16 N at 3.05–3.80 Å
N ×2 at 0.0000 0.0000 0.2137; neighbours 1 N at 1.18 Å, 4 Rb at 3.05 Å
N ×1 at 0.0000 0.0000 0.0000; neighbours 2 N at 1.18 Å, 8 Rb at 3.80 Å
Volume 75.3 Å³ per formula unit, formation energy −0.009 eV/atom

### Rb6ReN4
Space group P4_2/nmc (No. 137), 22 atoms in the conventional cell, origin choice 2
Cell: a = 8.609 Å, c = 7.201 Å
Rb ×4 at 0.2500 0.2500 0.4853; neighbours 2 N at 2.90 Å
Rb ×8 at 0.4576 0.9576 0.2500; neighbours 4 N at 2.89–3.14 Å
Re ×2 at 0.7500 0.2500 0.2500; neighbours 4 N at 1.85 Å
N ×8 at 0.5715 0.2500 0.1066; neighbours 1 Re at 1.85 Å, 5 Rb at 2.89–3.14 Å
Volume 266.9 Å³ per formula unit, formation energy 0.052 eV/atom

### RbRuN2
Space group Pbca (No. 61), 64 atoms in the conventional cell
Cell: a = 5.792 Å, b = 11.673 Å, c = 16.546 Å
Rb ×8 at 0.2464 0.0079 0.4367; neighbours 9 N at 2.94–3.80 Å
Rb ×8 at 0.3225 0.2561 0.3118; neighbours 8 N at 3.02–3.40 Å
Ru ×8 at 0.7454 0.0032 0.3128; neighbours 4 N at 1.86 Å
Ru ×8 at 0.8027 0.2586 0.4380; neighbours 4 N at 1.85–1.87 Å
N ×8 at 0.1043 0.2740 0.4771; neighbours 2 Ru at 1.85–1.87 Å, 4 Rb at 2.94–3.58 Å
N ×8 at 0.7004 0.3973 0.3945; neighbours 2 Ru at 1.86 Å, 4 Rb at 2.98–3.52 Å
N ×8 at 0.7931 0.1481 0.3566; neighbours 2 Ru at 1.86 Å, 5 Rb at 3.06–3.80 Å
N ×8 at 0.5517 0.4818 0.2265; neighbours 2 Ru at 1.86 Å, 4 Rb at 2.96–3.34 Å
Volume 69.9 Å³ per formula unit, formation energy 0.308 eV/atom